Isostructural Z2ZnHg, Z = Ce, Pr, Pm, Sm, Eu, Dy, Ho, Tm and Lu, Fm-3m (No. 225) (calculated, from a machine-learned potential, ±0.05 eV per atom)

| compound | a (Å) | volume per formula unit (Å³) | shortest distance from Z (Å) | formation energy (eV per formula unit) |
| --- | --- | --- | --- | --- |
| Ce2ZnHg | 7.514 | 106.1 | 3.25 | -1.71 |
| Pr2ZnHg | 7.457 | 103.7 | 3.23 | -1.88 |
| Pm2ZnHg | 7.374 | 100.2 | 3.19 | -1.93 |
| Sm2ZnHg | 7.352 | 99.4 | 3.18 | -1.97 |
| Eu2ZnHg | 7.665 | 112.6 | 3.32 | -1.72 |
| Dy2ZnHg | 7.206 | 93.6 | 3.12 | -2.01 |
| Ho2ZnHg | 7.179 | 92.5 | 3.11 | -2.03 |
| Tm2ZnHg | 7.128 | 90.5 | 3.09 | -1.99 |
| Lu2ZnHg | 7.080 | 88.7 | 3.07 | -1.90 |


Isostructural L3Ho, L = La, Nd, Pm, Sm, Gd and Tb, I4/mmm (No. 139) (±1.2 kcal/mol per atom)

| compound | a (Å) | c (Å) | formation energy from the elements (kcal/mol) |
| --- | --- | --- | --- |
| La3Ho | 5.199 | 10.431 | 3 |
| Nd3Ho | 5.063 | 10.061 | 2 |
| Pm3Ho | 5.027 | 10.055 | 2 |
| Sm3Ho | 5.025 | 9.995 | 2 |
| Gd3Ho | 5.022 | 10.057 | 4 |
| Tb3Ho | 4.975 | 9.954 | 2 |